Crystal structures of AgCoO3 (calculated, from a machine-learned potential, ±0.8 kcal/mol)

A) P-1, 52.7 Å³ per formula unit, energy above the lowest 0.0 kcal/mol; a = 4.848 Å, b = 4.981 Å, c = 5.350 Å, α = 68.4 °, β = 87.5 °, γ = 62.6 °
   Co (0.837, 0.318, 0.517): 6 O at 1.85–1.91 Å
   Ag (0.657, 0.721, 0.944): 6 O at 2.04–2.66 Å
   O (0.539, 0.512, 0.720): 2 Co at 1.89–1.91 Å, 2 Ag at 2.09–2.19 Å
   O (0.813, 0.729, 0.308): 2 Co at 1.85–1.89 Å, 2 Ag at 2.14–2.51 Å
   O (0.060, 0.117, 0.286): 2 Co at 1.85–1.87 Å, 2 Ag at 2.04–2.66 Å
B) C2/c, 55.4 Å³ per formula unit, energy above the lowest 5.6 kcal/mol; a = 11.361 Å, b = 8.003 Å, c = 4.888 Å, β = 94.1 °
   Co (0.000, 0.907, 0.750): 6 O at 1.81–1.94 Å
   Co (0.000, 0.729, 0.250): 6 O at 1.89–1.93 Å
   Ag (0.238, 0.630, 0.765): 5 O at 2.11–2.73 Å
   O (0.917, 0.093, 0.906): 3 Co at 1.87–1.94 Å, 1 Ag at 2.12 Å
   O (0.096, 0.769, 0.577): 2 Co at 1.81–1.90 Å, 2 Ag at 2.11–2.73 Å
   O (0.050, 0.543, 0.037): 1 O at 1.35 Å, 1 Co at 1.93 Å, 2 Ag at 2.69–2.72 Å
C) R-3, 53.4 Å³ per formula unit, energy above the lowest 0.6 kcal/mol; a = 4.952 Å, c = 15.083 Å
   Co (0.333, 0.667, 0.504): 6 O at 1.85–1.86 Å
   Ag (0.000, 0.000, 0.638): 6 O at 2.18–2.42 Å
   O (0.617, 0.008, 0.569): 2 Co at 1.85–1.86 Å, 2 Ag at 2.18–2.42 Å

* * *

Crystal structures of Ag2MgCo2O6 (±1.7 kcal/mol)

1) R-3, 120.3 Å³ per formula unit, relative energy 0.0 kcal/mol; a = 4.939 Å, c = 17.085 Å
   Mg (0.333, 0.667, 0.167): 6 O at 2.03 Å
   Co (0.000, 0.000, 0.163): 6 O at 1.87–1.90 Å
   Ag (0.333, 0.667, 0.003): 6 O at 2.45–2.51 Å
   O (0.973, 0.661, 0.107): 2 Co at 1.87–1.90 Å, 1 Mg at 2.03 Å, 2 Ag at 2.45–2.51 Å
2) R-3, 114.1 Å³ per formula unit, relative energy 10.9 kcal/mol; a = 5.101 Å, c = 15.195 Å
   Mg (0.333, 0.667, 0.667): 6 O at 2.09 Å
   Co (0.000, 0.000, 0.829): 6 O at 1.90 Å
   Ag (0.667, 0.333, 0.959): 6 O at 2.20–2.62 Å
   O (0.061, 0.740, 0.905): 2 Co at 1.90 Å, 1 Mg at 2.09 Å, 2 Ag at 2.20–2.62 Å

* * *

Crystal structures of Ag2MgCo2O4 (±6 kJ/mol)

A) P3m1, 105.1 Å³ per formula unit, relative energy 23.3 kJ/mol; a = 2.935 Å, c = 14.093 Å
   Mg: 3 O at 1.97 Å
   Co: 6 O at 1.93–2.33 Å
   Ag: 1 to 2 O at 2.07–2.20 Å
   O: 3 Co at 1.93–2.33 Å, 0 to 1 Ag at 2.07–2.20 Å, 0 to 3 Mg at 1.97 Å

B) P3m1, 105.4 Å³ per formula unit, relative energy 0.0 kJ/mol; a = 2.953 Å, c = 13.960 Å
   Mg: 3 O at 1.95 Å
   Co: 6 O at 1.92–2.31 Å
   Ag: 1 to 2 O at 2.07–2.20 Å
   O: 0 to 3 Mg at 1.95 Å, 3 Co at 1.92–2.31 Å, 0 to 1 Ag at 2.07–2.20 Å

* * *

Crystal structures of AgCoN (±7 meV/atom)

1) P-6m2, 46.4 Å³ per formula unit, energy above the lowest 341 meV/atom
   Co: 2 N at 1.74 Å
   Ag: 3 N at 2.26 Å
   N: 2 Co at 1.74 Å, 3 Ag at 2.26 Å
2) P2_1/m, 35.1 Å³ per formula unit, energy above the lowest 0 meV/atom
   Co: 4 N at 1.91 Å, 2 Co at 2.54 Å
   Ag: 1 N at 2.20 Å
   N: 4 Co at 1.91 Å, 1 Ag at 2.20 Å

* * *

Relaxed crystal structures (±3 kJ/mol per atom)

AgCr2S4
Space group P-1 (No. 2), 28 atoms in the conventional cell
Cell: a = 6.330 Å, b = 7.441 Å, c = 12.067 Å, α = 82.05 °, β = 84.70 °, γ = 89.95 °
Cr ×2; neighbours 4 S at 2.15–2.29 Å
Cr ×2; neighbours 6 S at 2.34–2.45 Å
Cr ×2; neighbours 4 S at 2.20–2.30 Å
Cr ×2; neighbours 4 S at 2.22–2.30 Å
Ag ×2; neighbours 4 S at 2.46–2.52 Å
Ag ×2; neighbours 6 S at 2.51–2.69 Å
S ×2; neighbours 2 Cr at 2.15–2.42 Å, 2 Ag at 2.64–2.67 Å
S ×2; neighbours 2 Cr at 2.34 Å, 2 Ag at 2.47–2.51 Å
S ×2; neighbours 2 Cr at 2.23 Å, 1 Ag at 2.46 Å
S ×2; neighbours 3 Cr at 2.29 Å
S ×2; neighbours 2 Cr at 2.20–2.22 Å, 1 Ag at 2.52 Å
S ×2; neighbours 2 Cr at 2.21–2.24 Å, 1 Ag at 2.48 Å
S ×2; neighbours 3 Cr at 2.23–2.45 Å, 1 Ag at 2.69 Å
S ×2; neighbours 2 Cr at 2.20–2.45 Å, 2 Ag at 2.54–2.64 Å
Volume 140.1 Å³ per formula unit, formation energy -278 kJ/mol

---

AgCr2S4
Space group Pnma (No. 62), 28 atoms in the conventional cell
Cell: a = 10.969 Å, b = 3.450 Å, c = 12.458 Å
Cr ×4; neighbours 6 S at 2.35–2.39 Å
Cr ×4; neighbours 6 S at 2.33–2.43 Å
Ag ×4; neighbours 8 S at 2.76–3.14 Å
S ×4; neighbours 3 Cr at 2.33–2.36 Å, 2 Ag at 2.76–3.14 Å
S ×4; neighbours 3 Cr at 2.35–2.39 Å, 2 Ag at 2.86 Å
S ×4; neighbours 3 Cr at 2.38 Å, 2 Ag at 2.80 Å
S ×4; neighbours 3 Cr at 2.38–2.43 Å, 2 Ag at 2.81 Å
Volume 117.8 Å³ per formula unit, formation energy -403 kJ/mol

* * *

Crystal structures of AgCrO4 (±0.9 kcal/mol)

1) P2_1/m, 83.5 Å³ per formula unit, energy above the lowest 0.0 kcal/mol; a = 4.888 Å, b = 7.115 Å, c = 5.124 Å, β = 110.5 °
   Cr (0.892, 0.750, 0.674): 4 O at 1.61–1.76 Å
   Ag (0.500, 0.000, 0.000): 6 O at 2.09–2.63 Å
   O (0.269, 0.750, 0.864): 1 Cr at 1.76 Å, 2 Ag at 2.09 Å
   O (0.167, 0.250, 0.657): 1 Cr at 1.61 Å, 2 Ag at 2.63 Å
   O (0.246, 0.443, 0.247): 1 Cr at 1.64 Å, 1 Ag at 2.10 Å

2) P2_1/c, 83.6 Å³ per formula unit, energy above the lowest 2.4 kcal/mol; a = 5.026 Å, b = 8.850 Å, c = 7.813 Å, β = 105.8 °
   Cr (0.899, 0.518, 0.742): 5 O at 1.62–2.55 Å
   Ag (0.476, 0.709, 0.026): 6 O at 2.36–2.58 Å
   O (0.726, 0.661, 0.783): 1 Cr at 1.62 Å, 2 Ag at 2.36–2.58 Å
   O (0.274, 0.639, 0.275): 1 Cr at 1.63 Å, 2 Ag at 2.37–2.50 Å
   O (0.936, 0.933, 0.024): 1 O at 1.44 Å, 2 Cr at 1.81–2.55 Å
   O (0.796, 0.003, 0.618): 1 Cr at 1.63 Å, 2 Ag at 2.37–2.45 Å

3) P2_1/c, 81.9 Å³ per formula unit, energy above the lowest 2.9 kcal/mol; a = 4.883 Å, b = 9.237 Å, c = 8.505 Å, β = 121.4 °
   Cr (0.186, 0.707, 0.408): 4 O at 1.60–1.76 Å
   Ag (0.565, 0.503, 0.826): 5 O at 2.08–2.67 Å
   O (0.848, 0.801, 0.895): 1 Cr at 1.60 Å, 1 Ag at 2.67 Å
   O (0.141, 0.636, 0.218): 1 Cr at 1.65 Å, 1 Ag at 2.10 Å
   O (0.312, 0.888, 0.430): 1 Cr at 1.76 Å, 2 Ag at 2.11 Å
   O (0.541, 0.118, 0.910): 1 Cr at 1.64 Å, 1 Ag at 2.08 Å

* * *

Crystal structures of Ag2MgCr2O8 (±8 kJ/mol)

1) P-1, 176.7 Å³ per formula unit, relative energy 0.0 kJ/mol; a = 5.041 Å, b = 6.117 Å, c = 6.224 Å, α = 68.8 °, β = 83.3 °, γ = 81.7 °
   Mg (0.500, 0.500, 0.000): 6 O at 2.03–2.13 Å
   Cr (0.149, 0.321, 0.814): 4 O at 1.63–1.67 Å
   Ag (0.737, 0.088, 0.596): 6 O at 2.21–2.72 Å
   O (0.274, 0.580, 0.707): 1 Cr at 1.67 Å, 1 Mg at 2.13 Å, 1 Ag at 2.22 Å
   O (0.712, 0.797, 0.933): 1 Cr at 1.67 Å, 1 Mg at 2.13 Å, 1 Ag at 2.21 Å
   O (0.182, 0.648, 0.153): 1 Cr at 1.65 Å, 1 Mg at 2.03 Å, 1 Ag at 2.71 Å
   O (0.240, 0.161, 0.651): 1 Cr at 1.63 Å, 3 Ag at 2.49–2.72 Å

2) Amm2, 181.4 Å³ per formula unit, relative energy 53.0 kJ/mol; a = 6.381 Å, b = 6.245 Å, c = 9.105 Å
   Mg (0.000, 0.000, 0.656): 4 O at 1.94–2.05 Å
   Cr (0.000, 0.000, 0.362): 4 O at 1.61–1.71 Å
   Cr (0.500, 0.000, 0.641): 4 O at 1.62–1.70 Å
   Ag (0.743, 0.000, 0.001): 6 O at 2.35–2.45 Å
   O (0.000, 0.790, 0.482): 1 Cr at 1.71 Å, 1 Mg at 2.05 Å, 2 Ag at 2.45 Å
   O (0.500, 0.790, 0.536): 1 Cr at 1.62 Å, 2 Ag at 2.41 Å
   O (0.277, 0.000, 0.743): 1 Cr at 1.70 Å, 1 Mg at 1.94 Å, 1 Ag at 2.35 Å
   O (0.794, 0.000, 0.258): 1 Cr at 1.61 Å, 1 Ag at 2.37 Å

* * *

Relaxed crystal structures (±0.03 eV per atom)

AgCrTiS4
Space group P2_1 (No. 4), 28 atoms in the conventional cell
Cell: a = 3.468 Å, b = 11.157 Å, c = 12.928 Å, β = 90.15 °
Ti ×2 at 0.5298 0.9446 0.1216; neighbours 6 S at 2.36–2.53 Å
Ti ×2 at 0.5186 0.9129 0.6423; neighbours 6 S at 2.36–2.49 Å
Cr ×2 at 0.0000 0.0547 0.3460; neighbours 6 S at 2.36–2.49 Å
Cr ×2 at 0.9981 0.0808 0.8354; neighbours 6 S at 2.36–2.51 Å
Ag ×2 at 0.4956 0.2519 0.5626; neighbours 5 S at 2.41–3.18 Å
Ag ×2 at 0.5389 0.7667 0.9269; neighbours 8 S at 2.75–3.12 Å
S ×2 at 0.4984 0.0246 0.9526; neighbours 1 Ti at 2.36 Å, 2 Cr at 2.38 Å, 2 Ag at 2.90–3.12 Å
S ×2 at 0.0003 0.9682 0.5233; neighbours 2 Ti at 2.36–2.44 Å, 1 Cr at 2.49 Å, 2 Ag at 3.16–3.18 Å
S ×2 at 0.0038 0.0929 0.1652; neighbours 1 Cr at 2.37 Å, 2 Ti at 2.40–2.53 Å, 2 Ag at 2.78–2.95 Å
S ×2 at 0.4990 0.9177 0.3072; neighbours 2 Cr at 2.36 Å, 1 Ti at 2.42 Å, 1 Ag at 2.50 Å
S ×2 at 0.4969 0.1148 0.7154; neighbours 2 Cr at 2.36 Å, 1 Ti at 2.44 Å, 1 Ag at 2.50 Å
S ×2 at 0.0023 0.8821 0.7725; neighbours 1 Cr at 2.36 Å, 2 Ti at 2.40–2.49 Å, 2 Ag at 2.87–3.01 Å
S ×2 at 0.5003 0.1959 0.3822; neighbours 2 Cr at 2.39 Å, 1 Ag at 2.41 Å, 1 Ti at 2.44 Å
S ×2 at 0.0034 0.7920 0.0983; neighbours 2 Ti at 2.38–2.51 Å, 1 Cr at 2.51 Å, 2 Ag at 2.75–2.91 Å
Volume 125.0 Å³ per formula unit, formation energy -6.49 eV per formula unit

---

AgCrTiS4
Space group P1 (No. 1), 56 atoms in the conventional cell
Cell: a = 7.094 Å, b = 11.642 Å, c = 12.273 Å, α = 89.87 °, β = 86.48 °, γ = 89.81 °
Ti ×1 at 0.8984 0.1430 0.2988; neighbours 5 S at 2.24–2.50 Å
Ti ×1 at 0.1299 0.8810 0.8053; neighbours 6 S at 2.33–2.57 Å
Ti ×1 at 0.7047 0.4011 0.8690; neighbours 7 S at 2.35–2.78 Å
Ti ×1 at 0.1526 0.6180 0.2969; neighbours 6 S at 2.30–2.60 Å
Ti ×1 at 0.5879 0.8942 0.1606; neighbours 6 S at 2.23–3.13 Å
Ti ×1 at 0.4062 0.3824 0.1647; neighbours 6 S at 2.23–2.57 Å
Ti ×1 at 0.5647 0.6061 0.6599; neighbours 6 S at 2.27–3.21 Å
Ti ×1 at 0.4383 0.8560 0.5184; neighbours 6 S at 2.34–2.53 Å
Cr ×1 at 0.3827 0.1260 0.6587; neighbours 6 S at 2.34–2.53 Å
Cr ×1 at 0.6491 0.1481 0.0552; neighbours 5 S at 2.32–2.43 Å
Cr ×1 at 0.6046 0.3466 0.5608; neighbours 5 S at 2.27–2.40 Å
Cr ×1 at 0.4227 0.6438 0.0272; neighbours 6 S at 2.35–2.46 Å
Cr ×1 at 0.1515 0.1655 0.9052; neighbours 5 S at 2.34–2.57 Å
Cr ×1 at 0.9198 0.8646 0.5375; neighbours 6 S at 2.37–2.50 Å
Cr ×1 at 0.0863 0.3550 0.5505; neighbours 6 S at 2.38–2.56 Å
Cr ×1 at 0.9209 0.6404 0.0387; neighbours 6 S at 2.33–2.53 Å
Ag ×1 at 0.2896 0.0859 0.3537; neighbours 5 S at 2.47–3.19 Å
Ag ×1 at 0.6397 0.8888 0.8326; neighbours 6 S at 2.49–3.19 Å
Ag ×1 at 0.2166 0.4136 0.8419; neighbours 4 S at 2.46–2.79 Å
Ag ×1 at 0.7267 0.5819 0.3424; neighbours 4 S at 2.44–2.51 Å
Ag ×1 at 0.8571 0.1094 0.7057; neighbours 6 S at 2.54–3.09 Å
Ag ×1 at 0.1557 0.8843 0.1961; neighbours 6 S at 2.61–3.13 Å
Ag ×1 at 0.8732 0.3915 0.2112; neighbours 6 S at 2.61–3.11 Å
Ag ×1 at 0.1298 0.6159 0.6936; neighbours 6 S at 2.52–3.22 Å
S ×1 at 0.8534 0.0198 0.1381; neighbours 1 Cr at 2.35 Å, 2 Ti at 2.39–2.48 Å, 1 Ag at 2.78 Å
S ×1 at 0.1741 0.9691 0.6130; neighbours 2 Cr at 2.41–2.44 Å, 2 Ti at 2.51–2.57 Å, 1 Ag at 2.95 Å
S ×1 at 0.8182 0.4634 0.6558; neighbours 2 Cr at 2.40–2.56 Å, 2 Ti at 2.44–2.78 Å, 1 Ag at 2.90 Å
S ×1 at 0.1715 0.5185 0.1070; neighbours 2 Ti at 2.43–2.60 Å, 2 Cr at 2.46 Å, 1 Ag at 2.83 Å
S ×1 at 0.3707 0.0303 0.8289; neighbours 2 Cr at 2.36 Å, 1 Ti at 2.47 Å, 1 Ag at 2.52 Å
S ×1 at 0.5326 0.9329 0.3477; neighbours 2 Ti at 2.34 Å, 1 Ag at 2.47 Å
S ×1 at 0.4316 0.4794 0.3199; neighbours 2 Ti at 2.23–2.58 Å, 1 Ag at 2.44 Å
S ×1 at 0.4816 0.5527 0.8491; neighbours 2 Ti at 2.39–2.44 Å, 1 Cr at 2.44 Å, 1 Ag at 2.49 Å
S ×1 at 0.3930 0.0163 0.0839; neighbours 1 Ti at 2.23 Å, 1 Cr at 2.39 Å, 1 Ag at 2.61 Å
S ×1 at 0.6431 0.9903 0.5910; neighbours 1 Ti at 2.35 Å, 2 Cr at 2.50–2.53 Å, 2 Ag at 2.55–3.19 Å
S ×1 at 0.3598 0.4887 0.5788; neighbours 1 Ti at 2.27 Å, 2 Cr at 2.40–2.53 Å, 1 Ag at 2.56 Å
S ×1 at 0.6551 0.4960 0.0631; neighbours 2 Cr at 2.44–2.53 Å, 2 Ti at 2.48–2.63 Å, 1 Ag at 2.74 Å
S ×1 at 0.9299 0.0192 0.8866; neighbours 1 Ti at 2.33 Å, 1 Cr at 2.34 Å, 2 Ag at 2.54–2.68 Å
S ×1 at 0.9828 0.9756 0.3760; neighbours 1 Ti at 2.26 Å, 1 Cr at 2.38 Å, 2 Ag at 2.53–2.68 Å
S ×1 at 0.0106 0.4727 0.3984; neighbours 1 Ti at 2.30 Å, 1 Cr at 2.40 Å, 2 Ag at 2.51–2.72 Å
S ×1 at 0.9416 0.5416 0.8736; neighbours 1 Cr at 2.33 Å, 1 Ti at 2.35 Å, 2 Ag at 2.46–2.66 Å
S ×1 at 0.8517 0.2336 0.4829; neighbours 2 Cr at 2.35–2.38 Å, 1 Ti at 2.50 Å, 1 Ag at 3.09 Å
S ×1 at 0.1693 0.7658 0.9668; neighbours 2 Cr at 2.42–2.44 Å, 1 Ti at 2.42 Å, 1 Ag at 3.13 Å
S ×1 at 0.8887 0.2734 0.9834; neighbours 2 Cr at 2.37–2.40 Å, 1 Ti at 2.47 Å, 1 Ag at 3.11 Å
S ×1 at 0.1748 0.7408 0.4594; neighbours 2 Ti at 2.45–2.47 Å, 1 Cr at 2.46 Å, 1 Ag at 3.22 Å
S ×1 at 0.3548 0.2377 0.4953; neighbours 3 Cr at 2.36–2.41 Å, 1 Ag at 2.54 Å
S ×1 at 0.6777 0.7723 1.0000; neighbours 2 Cr at 2.36–2.37 Å, 1 Ti at 2.48 Å, 1 Ag at 2.49 Å
S ×1 at 0.4253 0.2794 0.9792; neighbours 2 Cr at 2.43–2.57 Å, 2 Ti at 2.57–2.73 Å, 1 Ag at 2.79 Å
S ×1 at 0.6865 0.7166 0.5021; neighbours 2 Ti at 2.39–2.44 Å, 1 Cr at 2.45 Å, 1 Ag at 2.51 Å
S ×1 at 0.1476 0.2392 0.2238; neighbours 2 Ti at 2.24–2.55 Å, 2 Ag at 2.63 Å
S ×1 at 0.8967 0.7795 0.7132; neighbours 1 Cr at 2.37 Å, 2 Ti at 2.38–3.21 Å, 2 Ag at 2.52–2.60 Å
S ×1 at 0.1376 0.2461 0.7252; neighbours 3 Cr at 2.34–2.53 Å, 2 Ag at 2.51–2.57 Å
S ×1 at 0.9052 0.7204 0.2182; neighbours 2 Ti at 2.37–3.13 Å, 1 Cr at 2.39 Å, 2 Ag at 2.51–2.62 Å
S ×1 at 0.6145 0.2322 0.2270; neighbours 1 Cr at 2.32 Å, 2 Ti at 2.44–2.47 Å, 2 Ag at 2.61–3.19 Å
S ×1 at 0.4014 0.7703 0.7082; neighbours 3 Ti at 2.29–2.55 Å, 2 Ag at 2.65–2.73 Å
S ×1 at 0.5951 0.2616 0.7281; neighbours 2 Cr at 2.27–2.38 Å, 1 Ti at 2.53 Å, 1 Ag at 2.57 Å
S ×1 at 0.4151 0.7217 0.2036; neighbours 1 Cr at 2.35 Å, 2 Ti at 2.40–2.45 Å, 1 Ag at 2.64 Å
Volume 126.5 Å³ per formula unit, formation energy -5.60 eV per formula unit